Crystal structures (computed, ±1.5 kcal/mol per atom)

KTeF5
Space group Pbcm (No. 57), 28 atoms in the conventional cell
Cell: a = 4.622 Å, b = 9.062 Å, c = 11.231 Å
K ×4 at 0.9926 0.2500 0.0000; neighbours 10 F at 2.65–2.86 Å
Te ×4 at 0.6178 0.0595 0.2500; neighbours 5 F at 1.88–1.96 Å
F ×4 at 0.1005 0.7910 0.7500; neighbours 1 Te at 1.88 Å, 2 K at 2.86 Å
F ×8 at 0.4704 0.1919 0.3739; neighbours 1 Te at 1.96 Å, 2 K at 2.68–2.85 Å
F ×8 at 0.8845 0.9878 0.1273; neighbours 1 Te at 1.96 Å, 2 K at 2.65–2.82 Å
Volume 117.6 Å³ per formula unit, formation energy -405 kcal/mol

ThRu2Sn
Space group Fm-3m (No. 225), 16 atoms in the conventional cell
Cell: a = 6.727 Å
Th ×4 at 0.5000 0.5000 0.5000; neighbours 8 Ru at 2.91 Å, 6 Sn at 3.36 Å, 12 Th at 4.76 Å
Sn ×4 at 0.0000 0.0000 0.0000; neighbours 8 Ru at 2.91 Å, 6 Th at 3.36 Å
Ru ×8 at 0.2500 0.2500 0.7500; neighbours 4 Th at 2.91 Å, 4 Sn at 2.91 Å, 6 Ru at 3.36 Å
Volume 76.1 Å³ per formula unit, formation energy -40 kcal/mol

CdP2O6
Space group P2_12_12_1 (No. 19), 36 atoms in the conventional cell
Cell: a = 7.338 Å, b = 7.405 Å, c = 8.454 Å
Cd ×4 at 0.5209 0.1448 0.2060; neighbours 6 O at 2.18–2.43 Å
P ×4 at 0.3821 0.0577 0.8377; neighbours 4 O at 1.48–1.58 Å
P ×4 at 0.6556 0.1616 0.5939; neighbours 4 O at 1.47–1.59 Å
O ×4 at 0.6643 0.1008 0.4285; neighbours 1 P at 1.47 Å, 1 Cd at 2.18 Å
O ×4 at 0.5401 0.6856 0.5454; neighbours 1 P at 1.48 Å, 1 Cd at 2.19 Å
O ×4 at 0.1728 0.6453 0.8123; neighbours 1 P at 1.49 Å, 2 Cd at 2.29–2.43 Å
O ×4 at 0.9942 0.4443 0.3225; neighbours 2 P at 1.58 Å
O ×4 at 0.4196 0.8614 0.9015; neighbours 2 P at 1.57 Å
O ×4 at 0.8146 0.5772 0.7059; neighbours 1 P at 1.50 Å, 2 Cd at 2.36–2.39 Å
Volume 114.8 Å³ per formula unit, formation energy -473 kcal/mol

Ag4Mn2ZrMo6O24
Space group P2_12_12_1 (No. 19), 148 atoms in the conventional cell
Cell: a = 5.360 Å, b = 18.924 Å, c = 21.316 Å
Zr ×4 at 0.1390 0.0003 0.1324; neighbours 6 O at 2.05–2.13 Å
Mn ×4 at 0.9853 0.9621 0.3834; neighbours 6 O at 2.11–2.19 Å
Mn ×4 at 0.0243 0.2666 0.7197; neighbours 6 O at 2.10–2.19 Å
Ag ×4 at 0.9871 0.7877 0.3117; neighbours 5 O at 2.29–2.50 Å
Ag ×4 at 0.5108 0.2223 0.9599; neighbours 6 O at 2.31–2.51 Å
Ag ×4 at 0.5043 0.2242 0.4590; neighbours 6 O at 2.31–2.53 Å
Ag ×4 at 0.9993 0.9207 0.8849; neighbours 6 O at 2.30–2.71 Å
Mo ×4 at 0.5122 0.1738 0.1254; neighbours 4 O at 1.74–1.80 Å
Mo ×4 at 0.9623 0.8136 0.1343; neighbours 5 O at 1.73–2.71 Å
Mo ×4 at 0.9944 0.0918 0.5010; neighbours 4 O at 1.74–1.80 Å
Mo ×4 at 0.4876 0.3959 0.7294; neighbours 4 O at 1.75–1.80 Å
Mo ×4 at 0.9604 0.5862 0.7237; neighbours 4 O at 1.76–1.78 Å
Mo ×4 at 0.9878 0.0866 0.9848; neighbours 4 O at 1.73–1.82 Å
O ×4 at 0.7239 0.3682 0.5446; neighbours 1 Mo at 1.74 Å, 2 Ag at 2.31–2.33 Å
O ×4 at 0.7933 0.1579 0.5275; neighbours 2 Mo at 1.75–2.71 Å, 2 Ag at 2.47–2.52 Å
O ×4 at 0.5633 0.9578 0.5597; neighbours 1 Mo at 1.82 Å, 1 Zr at 2.05 Å
O ×4 at 0.3288 0.4675 0.1823; neighbours 1 Mo at 1.76 Å, 1 Mn at 2.19 Å, 1 Ag at 2.71 Å
O ×4 at 0.6276 0.4532 0.4328; neighbours 1 Mo at 1.80 Å, 1 Zr at 2.07 Å
O ×4 at 0.4275 0.5909 0.8637; neighbours 1 Mo at 1.82 Å, 1 Zr at 2.07 Å
O ×4 at 0.3892 0.3335 0.2412; neighbours 1 Mo at 1.76 Å, 1 Mn at 2.19 Å, 1 Ag at 2.47 Å
O ×4 at 0.2046 0.3203 0.9404; neighbours 1 Mo at 1.74 Å, 2 Ag at 2.50 Å
O ×4 at 0.3669 0.9525 0.8248; neighbours 1 Mo at 1.76 Å, 1 Mn at 2.19 Å, 1 Ag at 2.43 Å
O ×4 at 0.1821 0.0306 0.9405; neighbours 1 Mo at 1.76 Å, 1 Mn at 2.16 Å, 1 Ag at 2.59 Å
O ×4 at 0.4272 0.4466 0.7992; neighbours 1 Mo at 1.80 Å, 1 Zr at 2.10 Å
O ×4 at 0.3571 0.2067 0.7010; neighbours 1 Mo at 1.76 Å, 1 Mn at 2.15 Å, 1 Ag at 2.50 Å
O ×4 at 0.6416 0.7154 0.9283; neighbours 1 Mo at 1.73 Å, 2 Ag at 2.31–2.53 Å
O ×4 at 0.2794 0.6395 0.1911; neighbours 1 Mo at 1.78 Å, 1 Mn at 2.15 Å, 1 Ag at 2.30 Å
O ×4 at 0.8241 0.0345 0.4502; neighbours 1 Mo at 1.78 Å, 1 Mn at 2.16 Å, 1 Ag at 2.38 Å
O ×4 at 0.8359 0.6623 0.5039; neighbours 1 Mo at 1.73 Å, 2 Ag at 2.31–2.51 Å
O ×4 at 0.2011 0.8942 0.3253; neighbours 1 Mo at 1.78 Å, 1 Mn at 2.13 Å, 1 Ag at 2.34 Å
O ×4 at 0.2779 0.6091 0.5612; neighbours 1 Mo at 1.78 Å, 1 Mn at 2.11 Å, 1 Ag at 2.47 Å
O ×4 at 0.8183 0.2361 0.6404; neighbours 1 Mo at 1.78 Å, 1 Mn at 2.10 Å, 1 Ag at 2.46 Å
O ×4 at 0.3110 0.6990 0.3073; neighbours 1 Mo at 1.79 Å, 1 Mn at 2.17 Å, 1 Ag at 2.42 Å
O ×4 at 0.3805 0.0866 0.1325; neighbours 1 Mo at 1.80 Å, 1 Zr at 2.08 Å
O ×4 at 0.2241 0.7637 0.6172; neighbours 1 Mo at 1.74 Å, 2 Ag at 2.29–2.31 Å
O ×4 at 0.3570 0.9571 0.2068; neighbours 1 Mo at 1.78 Å, 1 Zr at 2.13 Å
O ×4 at 0.7996 0.6714 0.2470; neighbours 1 Mo at 1.75 Å, 1 Mn at 2.18 Å
Volume 540.6 Å³ per formula unit, formation energy -1611 kcal/mol

Li3CuCr3O8
Space group R-3m (No. 166), 45 atoms in the conventional cell
Cell: a = 5.748 Å, c = 14.263 Å
Li ×9 at 0.6667 0.8333 0.8333; neighbours 6 O at 2.10–2.14 Å
Cr ×9 at 0.3333 0.1667 0.6667; neighbours 6 O at 1.95–1.98 Å
Cu ×3 at 0.3333 0.6667 0.6667; neighbours 6 O at 1.97 Å
O ×6 at 0.3333 0.6667 0.9237; neighbours 3 Cr at 1.98 Å, 3 Li at 2.10 Å
O ×18 at 0.3368 0.1684 0.9276; neighbours 2 Cr at 1.95 Å, 1 Cu at 1.97 Å, 2 Li at 2.14 Å
Volume 136.0 Å³ per formula unit, formation energy -687 kcal/mol

Ti3Ni20B6
Space group Fm-3m (No. 225), 116 atoms in the conventional cell
Cell: a = 10.484 Å
Ti ×4 at 0.0000 0.0000 0.5000; neighbours 12 Ni at 2.53 Å, 6 B at 2.81 Å
Ti ×8 at 0.2500 0.2500 0.2500; neighbours 16 Ni at 2.42–2.87 Å
Ni ×32 at 0.8832 0.8832 0.1168; neighbours 3 B at 2.11 Å, 1 Ti at 2.42 Å, 9 Ni at 2.45–2.60 Å
Ni ×48 at 0.6709 0.6709 0.5000; neighbours 2 B at 2.06 Å, 9 Ni at 2.34–2.60 Å, 3 Ti at 2.53–2.87 Å
B ×24 at 0.0000 0.0000 0.2324; neighbours 8 Ni at 2.06–2.11 Å, 1 Ti at 2.81 Å
Volume 288.0 Å³ per formula unit, formation energy -278 kcal/mol